# Crystal structure (computed, ±0.05 eV per atom)

### H12P2N8O3
Space group P-1 (No. 2), 50 atoms in the conventional cell
Cell: a = 5.424 Å, b = 7.746 Å, c = 11.148 Å, α = 92.55 °, β = 99.52 °, γ = 101.28 °
P ×2 at 0.0023 0.7575 0.8722; neighbours 4 N at 1.59–1.64 Å
P ×2 at 0.6874 0.8120 0.6530; neighbours 4 N at 1.58–1.65 Å
H ×2 at 0.7447 0.5456 0.5858; neighbours 1 N at 1.01 Å
H ×2 at 0.7376 0.6829 0.4707; neighbours 1 N at 1.02 Å
H ×2 at 0.0251 0.0171 0.6202; neighbours 1 N at 1.01 Å
H ×2 at 0.7955 0.1104 0.6600; neighbours 1 N at 1.02 Å
H ×2 at 0.3211 0.8668 0.5424; neighbours 1 N at 1.02 Å
H ×2 at 0.2635 0.7360 0.6567; neighbours 1 N at 1.02 Å
H ×2 at 0.0807 0.7157 0.0723; neighbours 1 N at 1.02 Å
H ×2 at 0.7650 0.6643 0.0169; neighbours 1 N at 1.01 Å
H ×2 at 0.3109 0.5969 0.8550; neighbours 1 N at 1.01 Å
H ×2 at 0.0171 0.4905 0.7806; neighbours 1 N at 1.01 Å
H ×2 at 0.3491 0.9431 0.8274; neighbours 1 N at 1.01 Å
H ×2 at 0.2099 0.0419 0.9308; neighbours 1 N at 1.02 Å
N ×2 at 0.7753 0.6720 0.5623; neighbours 2 H at 1.01 Å, 1 P at 1.64 Å
N ×2 at 0.8340 0.0036 0.6157; neighbours 2 H at 1.01 Å, 1 P at 1.65 Å
N ×2 at 0.3885 0.8332 0.6268; neighbours 2 H at 1.02 Å, 1 P at 1.64 Å
N ×2 at 0.9355 0.7411 0.0101; neighbours 2 H at 1.01 Å, 1 P at 1.64 Å
N ×2 at 0.1337 0.6074 0.8145; neighbours 2 H at 1.01 Å, 1 P at 1.64 Å
N ×2 at 0.2374 0.9278 0.8918; neighbours 2 H at 1.01 Å, 1 P at 1.62 Å
N ×2 at 0.7360 0.7583 0.7883; neighbours 2 P at 1.58 Å
N ×2 at 0.5099 0.3278 0.7616; neighbours 3 O at 1.25–1.26 Å
O ×2 at 0.5607 0.3604 0.8747; neighbours 1 N at 1.25 Å
O ×2 at 0.6896 0.3271 0.7025; neighbours 1 N at 1.26 Å
O ×2 at 0.2847 0.2964 0.7065; neighbours 1 N at 1.25 Å
Volume 225.8 Å³ per formula unit, formation energy -10.26 eV per formula unit